Solid-state reactions, energies at 0 K (calculated)

3 K2O + 2 LuBr3 -> 6 KBr + Lu2O3   -1652 ± 30 kJ/mol
2 MgS + HfSe2 -> 2 MgSe + HfS2   16 ± 20 kJ/mol
La2S3 + Lu2O3 -> La2O3 + Lu2S3   199 ± 20 kJ/mol